Reactions of solids, 0 K (calculated, machine-learned potential)

3 BeF2 + Ca3N2 = Be3N2 + 3 CaF2   −787 ± 50 kJ/mol
Li2S + ZnSe = Li2Se + ZnS   3 ± 14 kJ/mol
ScN + GdCl3 = ScCl3 + GdN   139 ± 20 kJ/mol
2 Na3N + 3 BeF2 = 6 NaF + Be3N2   −1111 ± 60 kJ/mol
3 BaTe + 2 YBr3 = 3 BaBr2 + Y2Te3   −170 ± 40 kJ/mol
3 CsI + LuCl3 = 3 CsCl + LuI3   108 ± 7 kJ/mol
3 CdI2 + 2 NdN = Cd3N2 + 2 NdI3   267 ± 40 kJ/mol
3 Ag2O + 2 AlN = 2 Ag3N + Al2O3   −314 ± 40 kJ/mol
3 Na2Se + 2 GaI3 = 6 NaI + Ga2Se3   −547 ± 50 kJ/mol
3 BeS + 2 GdCl3 = 3 BeCl2 + Gd2S3   147 ± 30 kJ/mol

---

Mixtures of solids and their lowest-energy products at 0 K

BeF2 + AlF3: no products of lower energy found
CeF3 + ZnF2: no products of lower energy found
As2Te3 + 3 Ba -> 2 As + 3 BaTe   -1213 ± 30 kJ/mol
CdSe + Y2Se3: no products of lower energy found
HoN + BN: no products of lower energy found
TbN + Eu: no products of lower energy found

---

BeF2 + HfF4: no products of lower energy found
Bi2Te3 + HfTe2: no products of lower energy found
PdF2 + CuF2: no products of lower energy found
Ta3N5 + In: no products of lower energy found
SmN + EuN: no products of lower energy found
Tb2S3 + IrS2: no products of lower energy found
XeF6 + LaF3: no products of lower energy found
P2O5 + 2 Tl2O ⟶ Tl3PO4 + TlPO3   -98 ± 5 kcal/mol